Lowest-energy products of mixtures of solids, 0 K (computed)

ZrS2 + Bi2S3: no products of lower energy found
3 MnTe + 2 Pu -> 3 Mn + Pu2Te3   -85 ± 7 kcal/mol
3 Nb2O5 + Na2O -> 2 NaNb3O8   -76 ± 9 kcal/mol


Sb2Se3 + 2 Al -> 2 Sb + Al2Se3   -3.88 ± 0.3 eV
ZrTe2 + 2 Eu -> Zr + 2 EuTe   -4.92 ± 0.19 eV
Hg2F2 + ZrF4: no products of lower energy found


CdF2 + HF: no products of lower energy found
PbBr2 + WBr4: no products of lower energy found
6 B2O3 + 3 Pr2O3 = Pr4B10O21 + 2 PrBO3   -164 ± 15 kcal/mol


CeF3 + Co: no products of lower energy found
3 XeF4 + 4 Al -> 3 Xe + 4 AlF3   -5273 ± 40 kJ/mol
Na2Te + CdTe: no products of lower energy found
FeCl3 + PbCl2: no products of lower energy found